Crystal structures of Li2Ge7O15 (calculated, ±4 kcal/mol)

A) Pbcn, 296.9 Å³ per formula unit, relative energy 0.5 kcal/mol; a = 7.356 Å, b = 16.684 Å, c = 9.678 Å
   Li: 6 O at 1.93–2.34 Å
   Ge: 4 to 6 O at 1.71–1.87 Å
   O: 2 Ge at 1.71–1.87 Å, 0 to 1 Li at 1.93–2.34 Å
B) Pca2_1, 294.5 Å³ per formula unit, relative energy 0.0 kcal/mol; a = 16.615 Å, b = 7.354 Å, c = 9.641 Å
   Li: 5 to 6 O at 1.92–2.38 Å
   Ge: 4 to 6 O at 1.71–1.88 Å
   O: 2 Ge at 1.71–1.88 Å, 0 to 1 Li at 1.92–2.38 Å

---

Isostructural LiM4Ge4, M = Ce, Pr, Nd, Ho, Er, Tm, Yb and Lu, Pnma (No. 62) (±0.05 eV/atom)

- LiCe4Ge4: a 7.448 Å, b 15.201 Å, c 8.022 Å, M–Ge distance 2.98 Å, formation energy from the elements -0.867 eV/atom
- LiPr4Ge4: a 7.390 Å, b 15.108 Å, c 7.965 Å, M–Ge distance 2.96 Å, formation energy from the elements -0.894 eV/atom
- LiNd4Ge4: a 7.332 Å, b 15.031 Å, c 7.911 Å, M–Ge distance 2.94 Å, formation energy from the elements -0.899 eV/atom
- LiHo4Ge4: a 7.045 Å, b 14.564 Å, c 7.616 Å, M–Ge distance 2.82 Å, formation energy from the elements -0.919 eV/atom
- LiEr4Ge4: a 7.012 Å, b 14.506 Å, c 7.582 Å, M–Ge distance 2.81 Å, formation energy from the elements -0.917 eV/atom
- LiTm4Ge4: a 6.982 Å, b 14.464 Å, c 7.554 Å, M–Ge distance 2.80 Å, formation energy from the elements -0.899 eV/atom
- LiYb4Ge4: a 7.067 Å, b 14.680 Å, c 7.646 Å, M–Ge distance 2.84 Å, formation energy from the elements -0.657 eV/atom
- LiLu4Ge4: a 6.916 Å, b 14.346 Å, c 7.477 Å, M–Ge distance 2.77 Å, formation energy from the elements -0.866 eV/atom

---

Crystal structures of LiGe (±0.3 kcal/mol)

A) I4_1/a, 33.7 Å³ per formula unit, energy above the lowest 0.0 kcal/mol; a = 9.674 Å, c = 5.763 Å; origin choice 2
   Li (0.580, 0.116, 0.067): 6 Ge at 2.64–3.08 Å, 6 Li at 2.83–3.16 Å
   Ge (0.607, 0.053, 0.607): 3 Ge at 2.53–2.62 Å, 6 Li at 2.64–3.08 Å
B) I4_1/amd, 31.1 Å³ per formula unit, energy above the lowest 1.3 kcal/mol; a = 4.020 Å, c = 23.083 Å; origin choice 2
   Li (0.500, 0.750, 0.375): 8 Ge at 2.67–2.84 Å, 4 Li at 2.85 Å
   Li (0.500, 0.250, 0.463): 4 Li at 2.65–2.85 Å, 8 Ge at 2.83–2.85 Å
   Ge (0.000, 0.750, 0.625): 4 Ge at 2.67 Å, 8 Li at 2.84 Å
   Ge (0.500, 0.250, 0.299): 8 Li at 2.67–2.85 Å, 2 Ge at 2.67 Å